## Relaxed crystal structures (computed, from a machine-learned potential, ±5 kJ/mol per atom)

### Zn2PbN2
Space group Cc (No. 9), 20 atoms in the conventional cell
Cell: a = 8.969 Å, b = 6.827 Å, c = 5.791 Å, β = 129.95 °
Zn ×4 at 0.8451 0.6150 0.2261
Zn ×4 at 0.6542 0.8839 0.7735
Pb ×4 at 0.4986 0.3670 0.7476
N ×4 at 0.3469 0.1613 0.8630
N ×4 at 0.1543 0.3391 0.1396
Volume 68.0 Å³ per formula unit, formation energy 125 kJ/mol

### Rb2U2Mo3O16
Space group Pna2_1 (No. 33), 92 atoms in the conventional cell
Cell: a = 20.184 Å, b = 8.332 Å, c = 9.624 Å
Rb ×4 at 0.8925 0.9830 0.8988
Rb ×4 at 0.6441 0.1936 0.9384
U ×4 at 0.9764 0.3273 0.1754
U ×4 at 0.2837 0.2836 0.5948
Mo ×4 at 0.6337 0.0202 0.3739
Mo ×4 at 0.5320 0.7411 0.0643
Mo ×4 at 0.3076 0.4200 0.2330
O ×4 at 0.4136 0.8444 0.7733
O ×4 at 0.8169 0.3884 0.7744
O ×4 at 0.0361 0.1741 0.6527
O ×4 at 0.0362 0.5467 0.0788
O ×4 at 0.4842 0.6762 0.5715
O ×4 at 0.7385 0.1905 0.1904
O ×4 at 0.7373 0.5771 0.2293
O ×4 at 0.3943 0.3448 0.6390
O ×4 at 0.1208 0.8200 0.6687
O ×4 at 0.9216 0.4007 0.9697
O ×4 at 0.5215 0.6852 0.8858
O ×4 at 0.6883 0.5385 0.9159
O ×4 at 0.6952 0.3929 0.6447
O ×4 at 0.3169 0.8670 0.9864
O ×4 at 0.1919 0.6359 0.9693
O ×4 at 0.5639 0.9810 0.7725
Volume 404.6 Å³ per formula unit, formation energy -5607 kJ/mol

### NdAuSb2
Space group P4/nmm (No. 129), 8 atoms in the conventional cell, origin choice 2
Cell: a = 4.362 Å, c = 10.165 Å
Nd ×2 at 0.7500 0.7500 0.7547
Sb ×2 at 0.2500 0.7500 0.0000
Sb ×2 at 0.7500 0.7500 0.3222
Au ×2 at 0.2500 0.7500 0.5000
Volume 96.7 Å³ per formula unit, formation energy -324 kJ/mol